SrMgCu2O3 polymorphs (computed, machine-learned potential, ±5 kJ/mol)

a) C2/m, 106.1 Å³ per formula unit, relative energy 0.0 kJ/mol
   Sr: 6 O at 2.51–2.78 Å
   Mg: 4 O at 1.99–2.06 Å
   Cu: 2 O at 1.79–1.88 Å
   O: 1 Cu at 1.79 Å, 1 Mg at 1.99 Å, 2 Sr at 2.51 Å
   O: 2 Cu at 1.88 Å, 2 Mg at 2.06 Å, 2 Sr at 2.78 Å
b) Pmmm, 88.6 Å³ per formula unit, relative energy 3.0 kJ/mol
   Sr: 8 O at 2.47–2.82 Å
   Mg: 4 O at 2.08 Å
   Cu: 3 O at 1.92–2.11 Å
   O: 2 Cu at 1.92 Å, 2 Mg at 2.08 Å, 2 Sr at 2.82 Å
   O: 2 Cu at 2.11 Å, 4 Sr at 2.47 Å


Sr2CuO2F2 polymorphs (±7 meV/atom)

1) Imm2, 103.1 Å³ per formula unit, energy above the lowest 325 meV/atom
   Sr: 4 O at 2.34–2.78 Å, 4 F at 2.40–2.83 Å
   Sr: 4 F at 2.34–2.64 Å, 4 O at 2.40–2.95 Å
   Cu: 2 O at 1.93 Å, 2 F at 2.10 Å
   O: 4 Sr at 2.34–2.40 Å
   O: 2 Cu at 1.93 Å, 4 Sr at 2.78–2.95 Å
   F: 4 Sr at 2.34–2.40 Å
   F: 2 Cu at 2.10 Å, 4 Sr at 2.64–2.83 Å
2) I4/mmm, 99.1 Å³ per formula unit, energy above the lowest 0 meV/atom
   Sr: 4 F at 2.46 Å, 4 O at 2.61 Å
   Cu: 4 O at 1.98 Å
   O: 2 Cu at 1.98 Å, 4 Sr at 2.61 Å
   F: 4 Sr at 2.46 Å